# Lowest-energy products of mixtures of solids, 0 K (calculated, machine-learned potential)

3 PbF2 + 2 Lu -> 3 Pb + 2 LuF3   -323 ± 5 kcal/mol
CdTe + Cr: no products of lower energy found
2 InBr3 + 3 Mg -> 2 In + 3 MgBr2   -185 ± 5 kcal/mol
3 GeI2 + 2 In -> 3 Ge + 2 InI3   -43 ± 5 kcal/mol
PdBr2 + AlBr3: no products of lower energy found
HoCl3 + Hg: no products of lower energy found

* * *

PmI3 + AgI: no products of lower energy found
In2S3 + SiS2: no products of lower energy found
PdF4 + 2 NaF → Na2PdF6   -38 ± 1.5 kcal/mol
3 MnCl2 + 2 Pr → 3 Mn + 2 PrCl3   -143 ± 5 kcal/mol

* * *

2 AcCl3 + 3 Eu → 2 Ac + 3 EuCl2
Formation energies (kJ/mol): AcCl3 -1108.9; Eu 0.0; Ac 0.0; EuCl2 -825.5.
ΔE = 2×(0.0) + 3×(-825.5) − 2×(-1108.9) − 3×(0.0) ≈ -259 ± 20 kJ/mol

YI3 + CeI3: no products of lower energy found

* * *

Sc2Te3 + GeTe: no products of lower energy found
PdTe + Nd2Te3: no products of lower energy found
Sb2O5 + V2O5: no products of lower energy found

* * *

3 PdS2 + 6 Zn → PdS + Pd2Zn + 5 ZnS   -961 ± 50 kJ/mol
2 RuCl3 + 3 Pd → 2 Ru + 3 PdCl2   -27 ± 20 kJ/mol

* * *

3 HfBr4 + 4 Dy = 3 Hf + 4 DyBr3
Formation energies (kJ/mol): HfBr4 -708.7; Dy 0.0; Hf 0.0; DyBr3 -786.6.
ΔE = 3×(0.0) + 4×(-786.6) − 3×(-708.7) − 4×(0.0) ≈ -1020 ± 40 kJ/mol

PdS + CuS: no products of lower energy found

ErN + PrN: no products of lower energy found